Crystal structure (computed, ±0.07 eV/atom)

URuC2
Space group Pnma (No. 62), 16 atoms in the conventional cell
Cell: a = 5.487 Å, b = 3.283 Å, c = 10.780 Å
U ×4; neighbours 7 C at 2.38–2.50 Å, 7 Ru at 3.14–3.24 Å, 10 U at 3.28–4.85 Å
Ru ×4; neighbours 5 C at 2.08–2.15 Å, 4 Ru at 2.86–3.28 Å, 7 U at 3.14–3.24 Å
C ×4; neighbours 2 Ru at 2.12–2.15 Å, 4 U at 2.38–2.48 Å
C ×4; neighbours 3 Ru at 2.08–2.14 Å, 3 U at 2.41–2.50 Å
Volume 48.5 Å³ per formula unit, formation energy -0.132 eV/atom